Relaxed crystal structures (calculated, ±0.05 eV per atom)

Y2Ge3
Space group P-6m2 (No. 187), 5 atoms in the conventional cell
Cell: a = 4.319 Å, c = 7.117 Å
Y ×2 at 0.6667 0.3333 0.2315
Ge ×1 at 0.0000 0.0000 0.5000
Ge ×1 at 0.3333 0.6667 0.0000
Ge ×1 at 0.3333 0.6667 0.5000
Volume 115.0 Å³ per formula unit, formation energy -2.71 eV per formula unit
Same arrangement of atoms: Tb2Ge3, Lu2Ge3

YGe2
Space group I4_1/amd (No. 141), 12 atoms in the conventional cell, origin choice 2
Cell: a = 3.926 Å, c = 16.509 Å
Y ×4 at 0.0000 0.2500 0.3750
Ge ×8 at 0.0000 0.7500 0.2035
Volume 63.6 Å³ per formula unit, formation energy -1.68 eV per formula unit
Same arrangement of atoms: GdGe2, ThGe2, PuGe2

YGe3
Space group Cmcm (No. 63), 16 atoms in the conventional cell
Cell: a = 3.999 Å, b = 20.771 Å, c = 3.889 Å
Y ×4 at 0.5000 0.0828 0.7500
Ge ×4 at 0.0000 0.1895 0.7500
Ge ×4 at 0.0000 0.0391 0.2500
Ge ×4 at 0.5000 0.1914 0.2500
Volume 80.8 Å³ per formula unit, formation energy -2.00 eV per formula unit

Y3Ge
Space group P6_3/mmc (No. 194), 8 atoms in the conventional cell
Cell: a = 6.794 Å, c = 5.080 Å
Y ×6 at 0.3523 0.1762 0.7500
Ge ×2 at 0.6667 0.3333 0.2500
Volume 101.5 Å³ per formula unit, formation energy -1.30 eV per formula unit
Same arrangement of atoms: Dy3Al, Sm3Cd, Ac3Cd